Crystal structure (calculated, ±0.03 eV/atom)

### Pb5V2SiO12
Space group Pm (No. 6), 40 atoms in the conventional cell
Cell: a = 9.915 Å, b = 7.292 Å, c = 9.929 Å, β = 119.47 °
V ×1 at 0.6019 0.0000 0.9825; neighbours 4 O at 1.70–1.75 Å
V ×1 at 0.9822 0.5000 0.3758; neighbours 4 O at 1.69–1.75 Å
V ×1 at 0.6194 0.5000 0.6054; neighbours 4 O at 1.70–1.74 Å
V ×1 at 0.3924 0.5000 0.0135; neighbours 4 O at 1.70–1.74 Å
Si ×1 at 0.0155 0.0000 0.6161; neighbours 4 O at 1.63 Å
Si ×1 at 0.3883 0.0000 0.4096; neighbours 4 O at 1.62–1.65 Å
Pb ×1 at 0.2231 0.0000 0.9679; neighbours 5 O at 2.23–2.58 Å
Pb ×1 at 0.0338 0.0000 0.2609; neighbours 5 O at 2.20–2.58 Å
Pb ×1 at 0.7479 0.0000 0.7468; neighbours 6 O at 2.19–2.78 Å
Pb ×1 at 0.7535 0.5000 0.9986; neighbours 6 O at 2.19–2.68 Å
Pb ×1 at 0.0112 0.5000 0.7532; neighbours 6 O at 2.21–2.75 Å
Pb ×1 at 0.2485 0.5000 0.2548; neighbours 6 O at 2.19–2.67 Å
Pb ×2 at 0.3235 0.7522 0.6559; neighbours 9 O at 2.45–3.08 Å
Pb ×2 at 0.6655 0.2345 0.3424; neighbours 9 O at 2.34–3.05 Å
O ×2 at 0.0825 0.8225 0.7318; neighbours 1 Si at 1.64 Å, 3 Pb at 2.43–2.88 Å
O ×2 at 0.2727 0.8218 0.3627; neighbours 1 Si at 1.64 Å, 3 Pb at 2.44–2.75 Å
O ×2 at 0.6580 0.8156 0.9175; neighbours 1 V at 1.70 Å, 3 Pb at 2.47–3.08 Å
O ×2 at 0.9160 0.3161 0.2569; neighbours 1 V at 1.69 Å, 3 Pb at 2.58–3.05 Å
O ×2 at 0.7371 0.3141 0.6507; neighbours 1 V at 1.70 Å, 3 Pb at 2.46–2.84 Å
O ×2 at 0.3417 0.3157 0.0829; neighbours 1 V at 1.70 Å, 3 Pb at 2.58–3.03 Å
O ×1 at 0.8267 0.0000 0.5145; neighbours 1 Si at 1.63 Å, 3 Pb at 2.39–2.78 Å
O ×1 at 0.4991 0.0000 0.3318; neighbours 1 Si at 1.62 Å, 2 Pb at 2.34 Å
O ×1 at 0.6817 0.0000 0.1801; neighbours 1 V at 1.72 Å, 2 Pb at 2.41 Å
O ×1 at 0.1843 0.5000 0.4788; neighbours 1 V at 1.75 Å, 3 Pb at 2.45–2.60 Å
O ×1 at 0.5194 0.5000 0.7061; neighbours 1 V at 1.72 Å, 3 Pb at 2.54–2.68 Å
O ×1 at 0.2878 0.5000 0.8124; neighbours 1 V at 1.74 Å, 3 Pb at 2.51–2.54 Å
O ×1 at 0.0976 0.0000 0.5070; neighbours 1 Si at 1.64 Å, 3 Pb at 2.20–2.68 Å
O ×1 at 0.4956 0.0000 0.5996; neighbours 1 Si at 1.65 Å, 3 Pb at 2.19–2.73 Å
O ×1 at 0.3997 0.0000 0.8902; neighbours 1 V at 1.75 Å, 3 Pb at 2.23–2.74 Å
O ×1 at 0.9041 0.5000 0.4980; neighbours 1 V at 1.73 Å, 3 Pb at 2.21–2.85 Å
O ×1 at 0.5003 0.5000 0.4060; neighbours 1 V at 1.74 Å, 3 Pb at 2.19–2.80 Å
O ×1 at 0.5920 0.5000 0.0888; neighbours 1 V at 1.74 Å, 3 Pb at 2.19–2.97 Å
Volume 312.5 Å³ per formula unit, formation energy -1.960 eV/atom

Crystal structures (±3 kJ/mol per atom)

### Sr3PbO
Space group Pm-3m (No. 221), 5 atoms in the conventional cell
Cell: a = 5.122 Å
Sr ×3 at 0.0000 0.5000 0.0000; neighbours 2 O at 2.56 Å, 4 Pb at 3.62 Å, 8 Sr at 3.62 Å
Pb ×1 at 0.5000 0.5000 0.5000; neighbours 12 Sr at 3.62 Å
O ×1 at 0.0000 0.0000 0.0000; neighbours 6 Sr at 2.56 Å
Volume 134.4 Å³ per formula unit, formation energy -810 kJ/mol

### Sr5ZnPb3O12
Space group P-62m (No. 189), 21 atoms in the conventional cell
Cell: a = 10.141 Å, c = 3.504 Å
Sr ×2 at 0.3333 0.6667 0.5000; neighbours 9 O at 2.64–2.95 Å
Sr ×3 at 0.0000 0.3014 0.5000; neighbours 7 O at 2.38–2.67 Å
Zn ×1 at 0.0000 0.0000 0.5000; neighbours 3 O at 1.86 Å
Pb ×3 at 0.0000 0.6614 0.0000; neighbours 6 O at 2.08–2.36 Å
O ×3 at 0.0000 0.8170 0.5000; neighbours 1 Zn at 1.86 Å, 2 Pb at 2.36 Å, 2 Sr at 2.67 Å
O ×6 at 0.5573 0.7636 0.0000; neighbours 1 Pb at 2.08 Å, 4 Sr at 2.55–2.64 Å
O ×3 at 0.0000 0.5358 0.5000; neighbours 2 Pb at 2.17 Å, 3 Sr at 2.38–2.95 Å
Volume 312.1 Å³ per formula unit, formation energy -4429 kJ/mol

### PbTa4O11
Space group R32 (No. 155), 96 atoms in the conventional cell
Cell: a = 6.215 Å, c = 36.825 Å
Ta ×9 at 0.3333 0.2961 0.6667; neighbours 7 O at 1.96–2.35 Å
Ta ×9 at 0.3076 0.9743 0.8333; neighbours 7 O at 1.96–2.45 Å
Ta ×6 at 0.3333 0.6667 0.9172; neighbours 6 O at 1.96–2.00 Å
Pb ×6 at 0.0000 0.0000 0.9182; neighbours 7 O at 2.47–2.74 Å
O ×18 at 0.7553 0.0244 0.7190; neighbours 2 Ta at 1.96 Å, 1 Pb at 2.68 Å
O ×18 at 0.6146 0.7185 0.8852; neighbours 2 Ta at 1.96–2.00 Å, 1 Pb at 2.47 Å
O ×9 at 0.3333 0.9183 0.6667; neighbours 3 Ta at 2.04–2.35 Å
O ×9 at 0.9132 0.5799 0.8333; neighbours 3 Ta at 1.98–2.45 Å
O ×6 at 0.0000 0.0000 0.8439; neighbours 3 Ta at 2.03 Å, 1 Pb at 2.74 Å
O ×6 at 0.6667 0.3333 0.6772; neighbours 3 Ta at 2.00 Å
Volume 205.3 Å³ per formula unit, formation energy -4437 kJ/mol

### Pb2Ta2O7
Space group Fd-3m (No. 227), 88 atoms in the conventional cell, origin choice 2
Cell: a = 10.668 Å
Ta ×16 at 0.7500 0.5000 0.7500; neighbours 6 O at 1.99 Å
Pb ×16 at 0.5000 0.5000 0.0000; neighbours 8 O at 2.31–2.76 Å
O ×8 at 0.1250 0.1250 0.1250; neighbours 4 Pb at 2.31 Å
O ×48 at 0.6893 0.3750 0.8750; neighbours 2 Ta at 1.99 Å, 2 Pb at 2.76 Å
Volume 151.8 Å³ per formula unit, formation energy -2542 kJ/mol

### PbTa2O6
Space group Pnma (No. 62), 36 atoms in the conventional cell
Cell: a = 11.020 Å, b = 7.623 Å, c = 5.665 Å
Ta ×8 at 0.3568 0.5036 0.0346; neighbours 6 O at 1.90–2.12 Å
Pb ×4 at 0.4652 0.2500 0.5366; neighbours 8 O at 2.53–2.75 Å
O ×8 at 0.4769 0.5345 0.7841; neighbours 2 Ta at 1.95–2.12 Å, 2 Pb at 2.53–2.59 Å
O ×4 at 0.3696 0.7500 0.1359; neighbours 2 Ta at 1.97 Å, 1 Pb at 2.60 Å
O ×4 at 0.3537 0.2500 0.9700; neighbours 2 Ta at 1.97 Å, 1 Pb at 2.75 Å
O ×8 at 0.2849 0.0475 0.3534; neighbours 2 Ta at 1.90–2.01 Å, 1 Pb at 2.72 Å
Volume 119.0 Å³ per formula unit, formation energy -2354 kJ/mol

### Pb4Ta6O19
Space group P1 (No. 1), 58 atoms in the conventional cell
Cell: a = 7.441 Å, b = 7.454 Å, c = 18.210 Å, α = 89.81 °, β = 89.83 °, γ = 60.10 °
Ta ×1 at 0.8330 0.8341 0.3300; neighbours 6 O at 1.88–2.07 Å
Ta ×1 at 0.8309 0.3351 0.3337; neighbours 6 O at 1.95–1.99 Å
Ta ×1 at 0.3290 0.8379 0.3328; neighbours 6 O at 1.96–2.02 Å
Ta ×1 at 0.4971 0.0087 0.0020; neighbours 6 O at 1.95–2.05 Å
Ta ×1 at 0.6509 0.6785 0.1666; neighbours 6 O at 1.91–2.08 Å
Ta ×1 at 0.3533 0.3221 0.8366; neighbours 6 O at 1.90–2.09 Å
Ta ×1 at 0.0015 0.5137 0.0030; neighbours 6 O at 1.90–2.07 Å
Ta ×1 at 0.1680 0.6634 0.6686; neighbours 6 O at 1.96–2.00 Å
Ta ×1 at 0.0001 0.9991 0.5015; neighbours 6 O at 1.96–2.00 Å
Ta ×1 at 0.6710 0.1594 0.6691; neighbours 6 O at 1.94–2.03 Å
Ta ×1 at 0.4948 0.5162 0.0007; neighbours 6 O at 1.89–2.12 Å
Ta ×1 at 0.1677 0.1655 0.6728; neighbours 6 O at 1.87–2.11 Å
Pb ×1 at 0.1300 0.2259 0.1717; neighbours 6 O at 2.30–3.05 Å
Pb ×1 at 0.9494 0.0722 0.9714; neighbours 4 O at 2.19–2.85 Å
Pb ×1 at 0.8603 0.7428 0.8290; neighbours 5 O at 2.27–3.06 Å
Pb ×1 at 0.6499 0.6541 0.6761; neighbours 7 O at 2.10–2.89 Å
Pb ×1 at 0.4989 0.4980 0.5005; neighbours 8 O at 2.40–2.76 Å
Pb ×1 at 0.3467 0.3443 0.3223; neighbours 7 O at 2.10–2.88 Å
Pb ×1 at 0.4990 1.0000 0.5005; neighbours 8 O at 2.43–2.69 Å
Pb ×1 at 0.0003 0.4995 0.5002; neighbours 8 O at 2.44–2.70 Å
O ×1 at 0.5512 0.5415 0.1026; neighbours 2 Ta at 1.93 Å
O ×1 at 0.7421 0.1285 0.3169; neighbours 2 Ta at 1.96–1.98 Å, 1 Pb at 2.56 Å
O ×1 at 0.5462 0.9170 0.1038; neighbours 2 Ta at 1.92–1.95 Å, 1 Pb at 3.05 Å
O ×1 at 0.1262 0.7447 0.3172; neighbours 2 Ta at 1.95–1.97 Å, 1 Pb at 2.59 Å
O ×1 at 0.2035 0.2029 0.0230; neighbours 2 Ta at 1.97–2.07 Å, 2 Pb at 2.69–2.75 Å
O ×1 at 0.4259 0.7921 0.9801; neighbours 2 Ta at 1.89–1.98 Å
O ×1 at 0.4138 0.7955 0.2294; neighbours 2 Ta at 1.91–1.96 Å, 1 Pb at 3.02 Å
O ×1 at 0.2109 0.2136 0.7700; neighbours 2 Ta at 1.87–2.03 Å
O ×1 at 0.9256 0.5307 0.1064; neighbours 2 Ta at 1.95–2.08 Å, 1 Pb at 2.33 Å
O ×1 at 0.1225 0.1249 0.3104; neighbours 2 Ta at 1.96–1.99 Å, 2 Pb at 2.64–2.87 Å
O ×1 at 0.8012 0.4096 0.9791; neighbours 2 Ta at 2.04 Å, 1 Pb at 2.19 Å
O ×1 at 0.2150 0.5773 0.0214; neighbours 2 Ta at 1.90–1.93 Å
O ×1 at 0.8118 0.4088 0.2276; neighbours 2 Ta at 1.99–2.07 Å, 1 Pb at 2.30 Å
O ×1 at 0.1843 0.5899 0.7740; neighbours 2 Ta at 1.98–2.09 Å, 1 Pb at 2.32 Å
O ×1 at 0.8763 0.8723 0.6893; neighbours 2 Ta at 1.95–1.98 Å, 2 Pb at 2.74–2.88 Å
O ×1 at 0.0885 0.4562 0.6441; neighbours 2 Ta at 1.96–2.01 Å, 2 Pb at 2.68–2.89 Å
O ×1 at 0.0814 0.4630 0.8965; neighbours 2 Ta at 2.01–2.06 Å, 1 Pb at 2.27 Å
O ×1 at 0.8720 0.8723 0.4404; neighbours 2 Ta at 1.99–2.07 Å, 2 Pb at 2.68 Å
O ×1 at 0.5873 0.2033 0.7714; neighbours 2 Ta at 1.92–1.94 Å
O ×1 at 0.6140 0.1946 0.0153; neighbours 2 Ta at 1.99–2.12 Å, 1 Pb at 2.33 Å
O ×1 at 0.7890 0.7850 0.2320; neighbours 2 Ta at 1.88–1.98 Å
O ×1 at 0.7963 0.7905 0.9761; neighbours 2 Ta at 1.92–2.05 Å, 2 Pb at 2.71–2.85 Å
O ×1 at 0.4614 0.0823 0.6451; neighbours 2 Ta at 1.96–2.01 Å, 2 Pb at 2.69–2.83 Å
O ×1 at 0.6626 0.6644 0.5613; neighbours 4 Pb at 2.10–2.44 Å
O ×1 at 0.8740 0.2524 0.6838; neighbours 2 Ta at 1.96 Å, 1 Pb at 2.61 Å
O ×1 at 0.4589 0.0830 0.8975; neighbours 2 Ta at 1.90–1.96 Å, 1 Pb at 3.06 Å
O ×1 at 0.8731 0.2536 0.4387; neighbours 2 Ta at 1.98–2.00 Å, 2 Pb at 2.69 Å
O ×1 at 0.5360 0.5367 0.3512; neighbours 2 Ta at 1.97–2.02 Å, 2 Pb at 2.52–2.76 Å
O ×1 at 0.7439 0.1278 0.5618; neighbours 2 Ta at 1.98–2.01 Å, 2 Pb at 2.68 Å
O ×1 at 0.2549 0.8710 0.4389; neighbours 2 Ta at 1.99 Å, 2 Pb at 2.69 Å
O ×1 at 0.2574 0.8691 0.6844; neighbours 2 Ta at 1.97 Å, 1 Pb at 2.54 Å
O ×1 at 0.4593 0.4544 0.8978; neighbours 2 Ta at 1.90–1.98 Å
O ×1 at 0.4631 0.4615 0.6495; neighbours 2 Ta at 1.98–2.03 Å, 2 Pb at 2.49–2.75 Å
O ×1 at 0.1266 0.7436 0.5624; neighbours 2 Ta at 1.99 Å, 2 Pb at 2.68 Å
O ×1 at 0.3345 0.3349 0.4372; neighbours 4 Pb at 2.10–2.45 Å
O ×1 at 0.5382 0.9150 0.3560; neighbours 2 Ta at 1.96–2.02 Å, 2 Pb at 2.69–2.84 Å
O ×1 at 0.9110 0.5413 0.3571; neighbours 2 Ta at 1.95–2.02 Å, 2 Pb at 2.67–2.88 Å
O ×1 at 0.1280 0.1242 0.5609; neighbours 2 Ta at 1.96–2.11 Å, 2 Pb at 2.67–2.70 Å
Volume 437.8 Å³ per formula unit, formation energy -7187 kJ/mol

### Pb11Ta5O26
Space group C2/m (No. 12), 84 atoms in the conventional cell
Cell: a = 13.073 Å, b = 7.546 Å, c = 13.168 Å, β = 109.73 °
Ta ×2 at 0.0000 0.0000 0.5000; neighbours 6 O at 1.96–2.00 Å
Ta ×4 at 0.7500 0.2500 0.5000; neighbours 6 O at 1.97–1.99 Å
Ta ×4 at 0.7500 0.7500 0.0000; neighbours 6 O at 1.97 Å
Pb ×2 at 0.5000 0.0000 0.5000; neighbours 8 O at 2.51–2.73 Å
Pb ×8 at 0.0015 0.7466 0.7578; neighbours 7 O at 2.28–2.92 Å
Pb ×4 at 0.7520 0.0000 0.7583; neighbours 7 O at 2.25–2.96 Å
Pb ×2 at 0.0000 0.0000 0.0000; neighbours 6 O at 2.62–2.83 Å
Pb ×2 at 0.0000 0.5000 0.0000; neighbours 6 O at 2.13 Å
Pb ×4 at 0.7493 0.5000 0.7462; neighbours 6 O at 2.10–2.15 Å
O ×4 at 0.7149 0.0000 0.5235; neighbours 2 Ta at 1.99 Å, 2 Pb at 2.72–2.96 Å
O ×4 at 0.5824 0.5000 0.6553; neighbours 1 Ta at 1.96 Å, 3 Pb at 2.10–2.75 Å
O ×8 at 0.7168 0.2921 0.8434; neighbours 1 Ta at 1.99 Å, 3 Pb at 2.15–2.68 Å
O ×8 at 0.9051 0.1892 0.5261; neighbours 2 Ta at 1.99 Å, 2 Pb at 2.73–2.92 Å
O ×4 at 0.0689 0.5000 0.7025; neighbours 4 Pb at 2.25–2.51 Å
O ×4 at 0.2240 0.0000 0.0274; neighbours 2 Ta at 1.97 Å, 2 Pb at 2.73–2.83 Å
O ×8 at 0.7877 0.2890 0.6565; neighbours 1 Ta at 1.97 Å, 3 Pb at 2.14–2.68 Å
O ×8 at 0.0930 0.7095 0.9663; neighbours 1 Ta at 1.97 Å, 3 Pb at 2.13–2.62 Å
O ×4 at 0.9216 0.5000 0.8294; neighbours 4 Pb at 2.13–2.47 Å
Volume 611.4 Å³ per formula unit, formation energy -7918 kJ/mol

### Pb2Tb2O7
Space group P4_12_12 (No. 92), 44 atoms in the conventional cell
Cell: a = 7.250 Å, c = 12.767 Å
Tb ×8 at 0.6414 0.1256 0.1393; neighbours 7 O at 2.24–2.48 Å
Pb ×8 at 0.6121 0.3747 0.6011; neighbours 5 O at 2.03–2.50 Å
O ×8 at 0.5671 0.4065 0.4078; neighbours 2 Pb at 2.04–2.50 Å, 2 Tb at 2.33–2.39 Å
O ×8 at 0.5898 0.8270 0.0740; neighbours 1 Pb at 2.10 Å, 3 Tb at 2.35–2.48 Å
O ×8 at 0.6718 0.1357 0.9619; neighbours 1 Pb at 2.03 Å, 2 Tb at 2.24–2.28 Å
O ×4 at 0.7010 0.2990 0.7500; neighbours 2 Pb at 2.08 Å
Volume 167.8 Å³ per formula unit, formation energy -2371 kJ/mol